## Relaxed crystal structures (calculated, machine-learned potential, ±0.03 eV/atom)

PNO
Space group P-1 (No. 2), 18 atoms in the conventional cell
Cell: a = 6.393 Å, b = 6.756 Å, c = 7.601 Å, α = 115.53 °, β = 102.95 °, γ = 99.15 °
P ×2 at 0.0032 0.2268 0.7091; neighbours 1 O at 1.68 Å, 2 P at 2.22–2.29 Å
P ×2 at 0.8197 0.8561 0.5329; neighbours 3 P at 2.15–2.29 Å
P ×2 at 0.9595 0.7152 0.7203; neighbours 2 N at 1.59 Å, 1 P at 2.15 Å
N ×2 at 0.2211 0.5295 0.4055; neighbours 1 O at 1.38 Å, 1 P at 1.59 Å
N ×2 at 0.5341 0.2731 0.9824; neighbours 2 O at 1.14–1.64 Å
N ×2 at 0.8189 0.1067 0.0941; neighbours 1 O at 1.36 Å, 1 P at 1.60 Å
O ×2 at 0.2788 0.8634 0.0682; neighbours 2 N at 1.36–1.64 Å
O ×2 at 0.2359 0.7256 0.3865; neighbours 1 N at 1.38 Å, 1 P at 1.68 Å
O ×2 at 0.4572 0.6605 0.8499; neighbours 1 N at 1.14 Å
Volume 46.0 Å³ per formula unit, formation energy 0.381 eV/atom

---

P3N3O14
Space group P-1 (No. 2), 40 atoms in the conventional cell
Cell: a = 6.799 Å, b = 8.853 Å, c = 9.260 Å, α = 98.65 °, β = 98.50 °, γ = 106.06 °
P ×2 at 0.5930 0.7136 0.4443; neighbours 4 O at 1.47–1.60 Å
P ×2 at 0.2359 0.5292 0.2172; neighbours 4 O at 1.48–1.61 Å
P ×2 at 0.7906 0.8027 0.7551; neighbours 4 O at 1.48–1.61 Å
N ×2 at 0.2847 0.5126 0.8408; neighbours 1 O at 1.07 Å
N ×2 at 0.7095 0.8885 0.1493; neighbours 2 O at 1.11 Å
N ×2 at 0.7625 0.0882 0.5852; neighbours 1 O at 1.07 Å
O ×2 at 0.3610 0.5946 0.3877; neighbours 2 P at 1.59–1.61 Å
O ×2 at 0.5936 0.7246 0.6184; neighbours 2 P at 1.60 Å
O ×2 at 0.5914 0.8737 0.4072; neighbours 1 P at 1.51 Å
O ×2 at 0.7524 0.6444 0.3966; neighbours 1 P at 1.47 Å
O ×2 at 0.3890 0.5410 0.1171; neighbours 1 P at 1.49 Å
O ×2 at 0.9296 0.3928 0.8058; neighbours 1 P at 1.48 Å
O ×2 at 0.1222 0.3463 0.2248; neighbours 2 P at 1.61 Å
O ×2 at 0.7010 0.8506 0.8839; neighbours 1 P at 1.48 Å
O ×2 at 0.9571 0.9206 0.7063; neighbours 1 P at 1.49 Å
O ×2 at 0.6923 0.3679 0.1788; neighbours 1 N at 1.07 Å
O ×2 at 0.7862 0.7936 0.1556; neighbours 1 N at 1.11 Å
O ×2 at 0.8525 0.1719 0.5292; neighbours 1 N at 1.07 Å
O ×2 at 0.3731 0.0189 0.8567; neighbours 1 N at 1.12 Å
O ×2 at 0.8383 0.1765 0.9554
Volume 259.5 Å³ per formula unit, formation energy -1.071 eV/atom

---

PbP3NO9
Space group P2_1/c (No. 14), 112 atoms in the conventional cell
Cell: a = 6.910 Å, b = 17.223 Å, c = 14.584 Å, β = 110.13 °
P ×4 at 0.4224 0.1236 0.6299; neighbours 4 O at 1.49–1.60 Å
P ×4 at 0.5221 0.2456 0.7775; neighbours 4 O at 1.48–1.60 Å
P ×4 at 0.9289 0.2704 0.7657; neighbours 4 O at 1.47–1.60 Å
P ×4 at 0.9598 0.3913 0.6324; neighbours 4 O at 1.46–1.64 Å
P ×4 at 0.6235 0.4797 0.6591; neighbours 4 O at 1.45–1.62 Å
P ×4 at 0.7979 0.4836 0.8806; neighbours 4 O at 1.48–1.62 Å
Pb ×4 at 0.7079 0.5937 0.1222; neighbours 6 O at 2.21–2.48 Å
Pb ×4 at 0.8488 0.4123 0.3571; neighbours 7 O at 2.33–2.98 Å
N ×4 at 0.6754 0.6061 0.5814; neighbours 1 O at 1.35 Å
N ×4 at 0.1249 0.6900 0.9809
O ×4 at 0.4051 0.1447 0.5279; neighbours 1 P at 1.50 Å, 1 Pb at 2.24 Å
O ×4 at 0.6080 0.0805 0.6915; neighbours 1 P at 1.49 Å, 1 Pb at 2.42 Å
O ×4 at 0.3853 0.2011 0.6803; neighbours 2 P at 1.59 Å
O ×4 at 0.6237 0.1884 0.8557; neighbours 1 P at 1.49 Å, 1 Pb at 2.33 Å
O ×4 at 0.3894 0.3072 0.7952; neighbours 1 P at 1.48 Å, 1 Pb at 2.32 Å
O ×4 at 0.6890 0.2875 0.7421; neighbours 2 P at 1.59 Å
O ×4 at 0.0445 0.3190 0.8520; neighbours 1 P at 1.49 Å, 1 Pb at 2.21 Å
O ×4 at 0.9701 0.1864 0.7691; neighbours 1 P at 1.47 Å, 1 Pb at 2.45 Å
O ×4 at 0.9500 0.3057 0.6686; neighbours 2 P at 1.58–1.59 Å
O ×4 at 0.0884 0.4415 0.7156; neighbours 1 P at 1.51 Å, 2 Pb at 2.38–2.82 Å
O ×4 at 0.9993 0.3906 0.5402; neighbours 1 P at 1.46 Å, 1 Pb at 2.54 Å
O ×4 at 0.7213 0.4210 0.6070; neighbours 2 P at 1.55–1.64 Å
O ×4 at 0.4018 0.4876 0.6116; neighbours 1 P at 1.45 Å, 1 Pb at 2.59 Å
O ×4 at 0.7402 0.5620 0.6626; neighbours 1 N at 1.35 Å, 1 P at 1.62 Å, 1 Pb at 2.98 Å
O ×4 at 0.7054 0.4560 0.7674; neighbours 2 P at 1.54–1.62 Å
O ×4 at 0.6556 0.4502 0.9275; neighbours 1 P at 1.49 Å, 1 Pb at 2.48 Å
O ×4 at 0.0210 0.4651 0.9167; neighbours 1 P at 1.48 Å, 1 Pb at 2.36 Å
O ×4 at 0.7772 0.5754 0.8722; neighbours 2 P at 1.59 Å
Volume 203.7 Å³ per formula unit, formation energy -1.644 eV/atom

---

PrP4NO12
Space group C2/c (No. 15), 72 atoms in the conventional cell
Cell: a = 7.789 Å, b = 12.280 Å, c = 10.353 Å, β = 111.33 °
Pr ×4 at 0.5000 0.6155 0.2500; neighbours 8 O at 2.26–2.37 Å
P ×8 at 0.5397 0.1706 0.9955; neighbours 4 O at 1.48–1.59 Å
P ×8 at 0.7157 0.9776 0.9356; neighbours 4 O at 1.48–1.59 Å
N ×4 at 0.5000 0.3161 0.2500
O ×8 at 0.6075 0.8707 0.9432; neighbours 2 P at 1.58 Å
O ×8 at 0.5620 0.0697 0.9059; neighbours 2 P at 1.59 Å
O ×8 at 0.7148 0.1938 0.1117; neighbours 1 P at 1.48 Å, 1 Pr at 2.37 Å
O ×8 at 0.4499 0.2601 0.8967; neighbours 1 P at 1.49 Å, 1 Pr at 2.29 Å
O ×8 at 0.7693 0.9675 0.8130; neighbours 1 P at 1.48 Å, 1 Pr at 2.36 Å
O ×8 at 0.8620 0.9990 0.0733; neighbours 1 P at 1.49 Å, 1 Pr at 2.26 Å
Volume 230.6 Å³ per formula unit, formation energy -2.180 eV/atom

---

PN2Se3O
Space group P-1 (No. 2), 14 atoms in the conventional cell
Cell: a = 6.461 Å, b = 6.806 Å, c = 6.914 Å, α = 77.63 °, β = 76.15 °, γ = 82.39 °
P ×2 at 0.0199 0.8389 0.0753; neighbours 1 P at 2.23 Å, 2 Se at 2.29 Å
Se ×2 at 0.9554 0.7040 0.8217; neighbours 1 P at 2.29 Å, 1 Se at 2.43 Å
Se ×2 at 0.7301 0.9605 0.6458; neighbours 1 N at 1.77 Å, 1 Se at 2.43 Å
Se ×2 at 0.3881 0.8163 0.0034; neighbours 1 N at 1.82 Å, 1 P at 2.30 Å
N ×2 at 0.5310 0.1196 0.2725; neighbours 2 Se at 1.77–1.82 Å
N ×2 at 0.6971 0.5263 0.5067; neighbours 1 O at 1.14 Å
O ×2 at 0.6216 0.6148 0.3767; neighbours 1 N at 1.14 Å
Volume 143.6 Å³ per formula unit, formation energy 0.511 eV/atom

---

SnP2N2O6
Space group P-1 (No. 2), 22 atoms in the conventional cell
Cell: a = 5.051 Å, b = 8.813 Å, c = 10.341 Å, α = 111.73 °, β = 103.08 °, γ = 97.07 °
Sn ×2 at 0.4292 0.1196 0.7296; neighbours 4 O at 2.14–2.40 Å
P ×2 at 0.7282 0.8129 0.5980; neighbours 3 O at 1.44–1.51 Å
P ×2 at 0.0525 0.0902 0.9436; neighbours 4 O at 1.48–1.64 Å, 1 P at 2.37 Å
N ×2 at 0.9999 0.4615 0.7421; neighbours 1 N at 1.10 Å
N ×2 at 0.1792 0.5649 0.7726; neighbours 1 N at 1.10 Å
O ×2 at 0.9573 0.9578 0.6326; neighbours 1 P at 1.49 Å, 1 Sn at 2.40 Å
O ×2 at 0.4761 0.8654 0.6397; neighbours 1 P at 1.51 Å, 1 Sn at 2.15 Å
O ×2 at 0.7342 0.6387 0.5263; neighbours 1 P at 1.44 Å
O ×2 at 0.3306 0.1110 0.9176; neighbours 1 P at 1.49 Å, 1 Sn at 2.14 Å
O ×2 at 0.0877 0.1085 0.1088; neighbours 2 P at 1.62–1.64 Å
O ×2 at 0.8528 0.1816 0.8960; neighbours 1 P at 1.48 Å, 1 Sn at 2.28 Å
Volume 202.8 Å³ per formula unit, formation energy -1.612 eV/atom

* * *

## Relaxed crystal structures (±4 kJ/mol per atom)

### Th2P3NO12
Space group Cc (No. 9), 72 atoms in the conventional cell
Cell: a = 17.387 Å, b = 6.930 Å, c = 8.145 Å, β = 101.05 °
Th ×4 at 0.1491 0.1010 0.5305; neighbours 9 O at 2.32–2.67 Å
Th ×4 at 0.3506 0.5758 0.9714; neighbours 9 O at 2.31–2.64 Å
P ×4 at 0.3109 0.1016 0.8043; neighbours 4 O at 1.49–1.65 Å
P ×4 at 0.1940 0.5930 0.6854; neighbours 4 O at 1.51–1.57 Å
P ×4 at 0.0011 0.9116 0.7484; neighbours 4 O at 1.52–1.55 Å
N ×4 at 0.4390 0.9390 0.7824; neighbours 1 O at 1.37 Å
O ×4 at 0.3502 0.2467 0.9268; neighbours 1 P at 1.49 Å, 1 Th at 2.31 Å
O ×4 at 0.1609 0.7605 0.5755; neighbours 1 P at 1.51 Å, 1 Th at 2.39 Å
O ×4 at 0.3031 0.1576 0.6213; neighbours 1 P at 1.52 Å, 2 Th at 2.44–2.67 Å
O ×4 at 0.2069 0.6518 0.8738; neighbours 1 P at 1.56 Å, 2 Th at 2.46–2.53 Å
O ×4 at 0.2316 0.0330 0.8264; neighbours 1 P at 1.50 Å, 2 Th at 2.57–2.60 Å
O ×4 at 0.2816 0.5548 0.6733; neighbours 1 P at 1.57 Å, 2 Th at 2.39–2.50 Å
O ×4 at 0.3681 0.9101 0.8280; neighbours 1 N at 1.37 Å, 1 P at 1.65 Å, 1 Th at 2.64 Å
O ×4 at 0.1499 0.4040 0.6566; neighbours 1 P at 1.51 Å, 1 Th at 2.34 Å
O ×4 at 0.0763 0.0304 0.7465; neighbours 1 P at 1.55 Å, 2 Th at 2.41–2.58 Å
O ×4 at 0.4281 0.5385 0.7529; neighbours 1 P at 1.55 Å, 2 Th at 2.44–2.55 Å
O ×4 at 0.0237 0.7967 0.9099; neighbours 1 P at 1.52 Å, 1 Th at 2.32 Å
O ×4 at 0.4746 0.2991 0.5865; neighbours 1 P at 1.52 Å, 1 Th at 2.35 Å
Volume 240.8 Å³ per formula unit, formation energy -4755 kJ/mol

### Ti3P4NO18
Space group P1 (No. 1), 26 atoms in the conventional cell
Cell: a = 5.103 Å, b = 8.129 Å, c = 8.310 Å, α = 74.76 °, β = 80.75 °, γ = 89.88 °
Ti ×1 at 0.9123 0.0323 0.0036; neighbours 5 O at 1.85–1.99 Å
Ti ×1 at 0.2330 0.7346 0.5749; neighbours 6 O at 1.89–1.96 Å
Ti ×1 at 0.7581 0.2814 0.4270; neighbours 6 O at 1.81–2.33 Å
P ×1 at 0.6891 0.9013 0.7039; neighbours 4 O at 1.52–1.54 Å
P ×1 at 0.2564 0.0989 0.2715; neighbours 4 O at 1.49–1.67 Å
P ×1 at 0.1763 0.3304 0.6603; neighbours 4 O at 1.52–1.55 Å
P ×1 at 0.8066 0.6810 0.3284; neighbours 4 O at 1.51–1.55 Å
N ×1 at 0.3438 0.5151 0.0379; neighbours 1 O at 1.15 Å
O ×1 at 0.7149 0.9744 0.8541; neighbours 1 P at 1.54 Å, 1 Ti at 1.87 Å
O ×1 at 0.2194 0.0345 0.1233; neighbours 1 P at 1.50 Å, 1 Ti at 1.99 Å
O ×1 at 0.4119 0.8192 0.7297; neighbours 1 P at 1.52 Å, 1 Ti at 1.95 Å
O ×1 at 0.5709 0.1724 0.2365; neighbours 1 O at 1.43 Å, 1 P at 1.67 Å, 1 Ti at 2.33 Å
O ×1 at 0.7359 0.0455 0.5409; neighbours 1 P at 1.53 Å, 1 Ti at 1.90 Å
O ×1 at 0.2488 0.9722 0.4384; neighbours 1 P at 1.49 Å, 1 Ti at 1.96 Å
O ×1 at 0.9001 0.7690 0.6969; neighbours 1 P at 1.53 Å, 1 Ti at 1.89 Å
O ×1 at 0.0812 0.2470 0.2861; neighbours 1 P at 1.52 Å, 1 Ti at 1.93 Å
O ×1 at 0.5708 0.7051 0.4552; neighbours 1 P at 1.51 Å, 1 Ti at 1.90 Å
O ×1 at 0.4009 0.3018 0.5274; neighbours 1 P at 1.52 Å, 1 Ti at 1.91 Å
O ×1 at 0.2164 0.4992 0.7003; neighbours 1 P at 1.52 Å, 1 Ti at 1.92 Å
O ×1 at 0.7730 0.5107 0.2863; neighbours 1 P at 1.53 Å, 1 Ti at 1.92 Å
O ×1 at 0.1444 0.1834 0.8197; neighbours 1 P at 1.52 Å, 1 Ti at 1.92 Å
O ×1 at 0.8092 0.8286 0.1661; neighbours 1 P at 1.55 Å, 1 Ti at 1.85 Å
O ×1 at 0.9136 0.3382 0.5871; neighbours 1 P at 1.55 Å, 1 Ti at 1.81 Å
O ×1 at 0.0633 0.6852 0.3980; neighbours 1 P at 1.52 Å, 1 Ti at 1.95 Å
O ×1 at 0.7063 0.1999 0.0665; neighbours 1 O at 1.43 Å, 1 Ti at 1.85 Å
O ×1 at 0.3431 0.6390 0.0801; neighbours 1 N at 1.15 Å
Volume 328.0 Å³ per formula unit, formation energy -5962 kJ/mol

### Ti3P4N2O18
Space group P2_1/c (No. 14), 54 atoms in the conventional cell
Cell: a = 5.283 Å, b = 16.902 Å, c = 9.539 Å, β = 118.49 °
Ti ×4 at 0.8395 0.8495 0.6863; neighbours 6 O at 1.71–2.25 Å
Ti ×2 at 0.0000 0.0000 0.5000; neighbours 6 O at 1.92–1.94 Å
P ×4 at 0.4670 0.9275 0.8355; neighbours 4 O at 1.51–1.61 Å
P ×4 at 0.1518 0.8176 0.4659; neighbours 4 O at 1.51–1.55 Å
N ×4 at 0.3348 0.8642 0.1867
O ×4 at 0.7175 0.6173 0.3394; neighbours 1 P at 1.51 Å, 1 Ti at 1.94 Å
O ×4 at 0.3399 0.9877 0.7025; neighbours 1 P at 1.51 Å, 1 Ti at 1.92 Å
O ×4 at 0.0985 0.9047 0.4251; neighbours 1 P at 1.52 Å, 1 Ti at 1.93 Å
O ×4 at 0.7943 0.5657 0.0797; neighbours 2 Ti at 1.71–1.94 Å
O ×4 at 0.7591 0.1271 0.1637; neighbours 1 P at 1.51 Å, 1 Ti at 1.95 Å
O ×4 at 0.9878 0.2118 0.4342; neighbours 1 P at 1.54 Å, 1 Ti at 2.06 Å
O ×4 at 0.6172 0.9757 0.0015; neighbours 1 O at 1.48 Å, 1 P at 1.61 Å
O ×4 at 0.5320 0.2021 0.4557; neighbours 1 P at 1.51 Å, 1 Ti at 1.98 Å
O ×4 at 0.9600 0.7667 0.3170; neighbours 1 P at 1.55 Å, 1 Ti at 2.25 Å
Volume 374.4 Å³ per formula unit, formation energy -4805 kJ/mol

### TiP2NO8
Space group P-1 (No. 2), 24 atoms in the conventional cell
Cell: a = 5.022 Å, b = 6.232 Å, c = 11.456 Å, α = 83.72 °, β = 83.45 °, γ = 86.71 °
Ti ×2 at 0.6909 0.7227 0.1282; neighbours 6 O at 1.86–2.01 Å
P ×2 at 0.2335 0.7707 0.9405; neighbours 4 O at 1.52–1.54 Å
P ×2 at 0.1473 0.7323 0.3140; neighbours 4 O at 1.48–1.58 Å
N ×2 at 0.4895 0.2330 0.3937
O ×2 at 0.9423 0.7352 0.9918; neighbours 1 P at 1.53 Å, 1 Ti at 1.89 Å
O ×2 at 0.3438 0.5795 0.8751; neighbours 1 P at 1.52 Å, 1 Ti at 1.91 Å
O ×2 at 0.7506 0.0229 0.1436; neighbours 1 P at 1.52 Å, 1 Ti at 1.94 Å
O ×2 at 0.3989 0.7925 0.0433; neighbours 1 P at 1.54 Å, 1 Ti at 1.86 Å
O ×2 at 0.9793 0.6426 0.2341; neighbours 1 P at 1.48 Å, 1 Ti at 2.00 Å
O ×2 at 0.4410 0.7232 0.2780; neighbours 1 P at 1.49 Å, 1 Ti at 2.01 Å
O ×2 at 0.0599 0.6942 0.4509; neighbours 1 P at 1.58 Å
O ×2 at 0.9749 0.0686 0.6205; neighbours 1 P at 1.58 Å
Volume 176.9 Å³ per formula unit, formation energy -1941 kJ/mol

### VPN2O5
Space group C2/c (No. 15), 36 atoms in the conventional cell
Cell: a = 5.979 Å, b = 13.463 Å, c = 5.986 Å, β = 90.03 °
V ×4 at 0.5000 0.3449 0.2500; neighbours 5 O at 1.56–1.88 Å
P ×4 at 0.5000 0.7495 0.2500; neighbours 4 O at 1.53 Å
N ×4 at 0.0000 0.6194 0.2500; neighbours 1 N at 1.10 Å
N ×4 at 0.0000 0.5378 0.2500; neighbours 1 N at 1.10 Å
O ×8 at 0.5576 0.3167 0.9487; neighbours 1 P at 1.53 Å, 1 V at 1.88 Å
O ×8 at 0.1989 0.3158 0.1925; neighbours 1 P at 1.53 Å, 1 V at 1.87 Å
O ×4 at 0.5000 0.4610 0.2500; neighbours 1 V at 1.56 Å
Volume 120.5 Å³ per formula unit, formation energy -1631 kJ/mol

### V2P2NO11
Space group P2_1/c (No. 14), 64 atoms in the conventional cell
Cell: a = 9.245 Å, b = 10.027 Å, c = 12.184 Å, β = 127.00 °
V ×4 at 0.8218 0.7206 0.1507; neighbours 6 O at 1.57–2.15 Å
V ×4 at 0.5034 0.4242 0.3606; neighbours 5 O at 1.63–2.03 Å
P ×4 at 0.1771 0.5455 0.3251; neighbours 4 O at 1.48–1.57 Å
P ×4 at 0.6929 0.6926 0.3433; neighbours 4 O at 1.50–1.60 Å
N ×4 at 0.1799 0.6407 0.0290
O ×4 at 0.5801 0.8295 0.0809; neighbours 2 V at 1.63–2.15 Å
O ×4 at 0.9211 0.9169 0.2247; neighbours 1 P at 1.48 Å, 1 V at 2.13 Å
O ×4 at 0.0571 0.6670 0.2467; neighbours 1 P at 1.53 Å, 1 V at 1.82 Å
O ×4 at 0.7976 0.7895 0.9978; neighbours 1 P at 1.52 Å, 1 V at 1.87 Å
O ×4 at 0.8233 0.7118 0.3074; neighbours 1 P at 1.52 Å, 1 V at 1.90 Å
O ×4 at 0.7098 0.5893 0.0798; neighbours 1 V at 1.57 Å
O ×4 at 0.7326 0.0687 0.0195; neighbours 1 P at 1.56 Å, 1 V at 1.82 Å
O ×4 at 0.6659 0.0543 0.1897; neighbours 1 P at 1.57 Å, 1 V at 1.84 Å
O ×4 at 0.4459 0.3153 0.2242; neighbours 1 P at 1.60 Å, 1 V at 1.78 Å
O ×4 at 0.4095 0.0639 0.2080; neighbours 1 P at 1.50 Å, 1 V at 2.03 Å
O ×4 at 0.3037 0.6459 0.8225
Volume 225.5 Å³ per formula unit, formation energy -2432 kJ/mol